Relaxed crystal structures (computed, machine-learned potential, ±0.05 eV per atom)

### V2ReOs
Space group Fm-3m (No. 225), 16 atoms in the conventional cell
Cell: a = 6.026 Å
V ×8; neighbours 4 Os at 2.61 Å, 4 Re at 2.61 Å, 6 V at 3.01 Å
Re ×4; neighbours 8 V at 2.61 Å, 6 Os at 3.01 Å
Os ×4; neighbours 8 V at 2.61 Å, 6 Re at 3.01 Å
Volume 54.7 Å³ per formula unit, formation energy -1.27 eV per formula unit
Same arrangement of atoms: Ti2MoPd, Sc2RhPd, ScPd2Ga, Pm2RuAg

---

### PrNiSn
Space group Pnma (No. 62), 12 atoms in the conventional cell
Cell: a = 7.458 Å, b = 4.582 Å, c = 7.513 Å
Pr ×4; neighbours 6 Ni at 3.01–3.49 Å, 6 Sn at 3.18–3.31 Å, 6 Pr at 3.76–4.58 Å
Ni ×4; neighbours 4 Sn at 2.63–2.79 Å, 6 Pr at 3.01–3.49 Å
Sn ×4; neighbours 4 Ni at 2.63–2.79 Å, 6 Pr at 3.18–3.31 Å
Volume 64.2 Å³ per formula unit, formation energy -2.29 eV per formula unit

---

### SrPrSnVO6
Space group F-43m (No. 216), 40 atoms in the conventional cell
Cell: a = 7.914 Å
Sr ×4; neighbours 12 O at 2.80 Å
Pr ×4; neighbours 12 O at 2.80 Å
V ×4; neighbours 6 O at 1.96 Å
Sn ×4; neighbours 6 O at 2.00 Å
O ×24; neighbours 1 V at 1.96 Å, 1 Sn at 2.00 Å, 2 Pr at 2.80 Å, 2 Sr at 2.80 Å
Volume 123.9 Å³ per formula unit, formation energy -28.10 eV per formula unit
Same arrangement of atoms: CaInZrNbO6, BaSmFeSnO6, BaSmEuSbO6, KEuYSbO6

---

### CsCu3Er2Se5
Space group Cmcm (No. 63), 44 atoms in the conventional cell
Cell: a = 4.102 Å, b = 14.507 Å, c = 17.092 Å
Cs ×4; neighbours 9 Se at 3.46–4.37 Å
Er ×8; neighbours 6 Se at 2.77–2.89 Å
Cu ×4; neighbours 4 Se at 2.40–2.69 Å
Cu ×8; neighbours 4 Se at 2.49–2.52 Å
Se ×4; neighbours 2 Cu at 2.40 Å, 2 Er at 2.77 Å, 3 Cs at 3.54–4.37 Å
Se ×8; neighbours 3 Cu at 2.51–2.69 Å, 2 Er at 2.81 Å, 2 Cs at 3.59 Å
Se ×8; neighbours 2 Cu at 2.49 Å, 3 Er at 2.80–2.89 Å, 1 Cs at 3.46 Å
Volume 254.3 Å³ per formula unit, formation energy -15.20 eV per formula unit

---

### NbV3O10
Space group C2 (No. 5), 28 atoms in the conventional cell
Cell: a = 9.384 Å, b = 9.410 Å, c = 4.119 Å, β = 90.75 °
Nb ×2; neighbours 4 O at 1.84 Å
V ×4; neighbours 6 O at 1.60–2.52 Å
V ×2; neighbours 4 O at 1.66–1.78 Å
O ×4; neighbours 2 V at 1.66–2.05 Å
O ×4; neighbours 2 V at 1.60–2.52 Å
O ×4; neighbours 2 V at 1.78 Å
O ×4; neighbours 1 Nb at 1.85 Å, 1 V at 1.86 Å
O ×4; neighbours 1 Nb at 1.84 Å, 1 V at 1.86 Å
Volume 181.8 Å³ per formula unit, formation energy -32.96 eV per formula unit

---

### K4SiO4
Space group P2_1/c (No. 14), 36 atoms in the conventional cell
Cell: a = 10.261 Å, b = 6.379 Å, c = 10.253 Å, β = 112.58 °
K ×4; neighbours 5 O at 2.55–3.40 Å
K ×4; neighbours 7 O at 2.63–3.49 Å
K ×4; neighbours 5 O at 2.59–2.98 Å
K ×4; neighbours 5 O at 2.64–2.79 Å
Si ×4; neighbours 4 O at 1.64–1.66 Å
O ×4; neighbours 1 Si at 1.64 Å, 5 K at 2.59–2.90 Å
O ×4; neighbours 1 Si at 1.65 Å, 5 K at 2.55–3.10 Å
O ×4; neighbours 1 Si at 1.66 Å, 6 K at 2.57–3.49 Å
O ×4; neighbours 1 Si at 1.66 Å, 6 K at 2.66–3.40 Å
Volume 154.9 Å³ per formula unit, formation energy -20.73 eV per formula unit

---

### CaCuGe2O6
Space group C2/c (No. 15), 40 atoms in the conventional cell
Cell: a = 10.197 Å, b = 9.049 Å, c = 5.353 Å, β = 107.18 °
Ca ×4; neighbours 8 O at 2.33–2.68 Å
Cu ×4; neighbours 6 O at 1.95–2.24 Å
Ge ×8; neighbours 4 O at 1.71–1.80 Å
O ×8; neighbours 2 Ge at 1.78–1.80 Å, 2 Ca at 2.64–2.68 Å
O ×8; neighbours 1 Ge at 1.71 Å, 1 Cu at 2.10 Å, 1 Ca at 2.33 Å
O ×8; neighbours 1 Ge at 1.73 Å, 2 Cu at 1.95–2.24 Å, 1 Ca at 2.38 Å
Volume 118.0 Å³ per formula unit, formation energy -20.93 eV per formula unit

---

### TaPtSi
Space group Pnma (No. 62), 12 atoms in the conventional cell
Cell: a = 6.386 Å, b = 3.805 Å, c = 7.356 Å
Ta ×4; neighbours 5 Si at 2.64–2.78 Å, 6 Pt at 2.89–3.07 Å, 6 Ta at 3.10–3.81 Å
Si ×4; neighbours 4 Pt at 2.38–2.48 Å, 5 Ta at 2.64–2.78 Å
Pt ×4; neighbours 4 Si at 2.38–2.48 Å, 2 Pt at 2.89 Å, 6 Ta at 2.89–3.07 Å
Volume 44.7 Å³ per formula unit, formation energy -2.22 eV per formula unit